# Crystal structures (calculated, ±0.03 eV/atom)

CrPO5
Space group Cc (No. 9), 28 atoms in the conventional cell
Cell: a = 7.041 Å, b = 6.934 Å, c = 7.494 Å, β = 104.95 °
Cr ×4 at 0.7755 0.2848 0.5288; neighbours 5 O at 1.54–1.90 Å
P ×4 at 0.9854 0.0593 0.2446; neighbours 4 O at 1.51–1.54 Å
O ×4 at 0.2952 0.4470 0.1576; neighbours 1 P at 1.54 Å, 1 Cr at 1.86 Å
O ×4 at 0.6560 0.4160 0.3130; neighbours 1 P at 1.54 Å, 1 Cr at 1.86 Å
O ×4 at 0.0397 0.8159 0.5962; neighbours 1 P at 1.53 Å, 1 Cr at 1.87 Å
O ×4 at 0.9523 0.8154 0.8994; neighbours 1 P at 1.51 Å, 1 Cr at 1.90 Å
O ×4 at 0.9130 0.4265 0.6585; neighbours 1 Cr at 1.54 Å
Volume 88.4 Å³ per formula unit, formation energy -2.092 eV/atom

LiBa2Zn2S2O2
Space group Cm (No. 8), 18 atoms in the conventional cell
Cell: a = 12.399 Å, b = 4.099 Å, c = 6.955 Å, β = 98.63 °
Ba ×2 at 0.3699 0.0000 0.2280; neighbours 2 O at 2.63 Å, 5 S at 3.17–3.86 Å
Ba ×2 at 0.1009 0.5000 0.7276; neighbours 4 O at 2.64–3.27 Å, 5 S at 3.33–3.93 Å
Li ×2 at 0.3544 0.5000 0.5219; neighbours 1 O at 1.83 Å, 3 S at 2.44–2.48 Å
Zn ×2 at 0.3963 0.5000 0.8888; neighbours 1 O at 1.91 Å, 2 S at 2.47 Å
Zn ×2 at 0.0866 0.0000 0.2268; neighbours 2 O at 1.96–2.00 Å, 2 S at 2.39 Å
S ×2 at 0.3298 0.0000 0.7112; neighbours 2 Zn at 2.47 Å, 2 Li at 2.48 Å, 5 Ba at 3.35–3.55 Å
S ×2 at 0.1844 0.5000 0.2948; neighbours 2 Zn at 2.39 Å, 1 Li at 2.44 Å, 5 Ba at 3.17–3.93 Å
O ×2 at 0.4761 0.5000 0.4017; neighbours 1 Li at 1.83 Å, 1 Zn at 1.96 Å, 4 Ba at 2.63–3.27 Å
O ×2 at 0.0520 0.0000 0.9366; neighbours 2 Zn at 1.91–2.00 Å, 2 Ba at 2.64 Å
Volume 174.8 Å³ per formula unit, formation energy -1.738 eV/atom